Relaxed crystal structures (calculated, from a machine-learned potential, ±0.03 eV/atom)

### Na2CaZr3P4S2O24
Space group P1 (No. 1), 108 atoms in the conventional cell
Cell: a = 8.832 Å, b = 8.847 Å, c = 22.808 Å, α = 89.53 °, β = 89.88 °, γ = 60.12 °
Na: neighbours 4 to 7 O at 2.28–3.05 Å
Ca: neighbours 6 O at 2.19–2.38 Å
Zr: neighbours 6 O at 1.99–2.25 Å
P: neighbours 4 O at 1.48–1.57 Å
S: neighbours 4 O at 1.43–1.51 Å
O: neighbours 0 to 1 S at 1.43–1.51 Å, 0 to 1 Zr at 1.99–2.25 Å, 0 to 1 P at 1.48–1.57 Å, 0 to 1 Ca at 2.19–2.38 Å, 0 to 1 Na at 2.28–3.05 Å
Volume 515.0 Å³ per formula unit, formation energy -2.763 eV/atom

### Na6Ca3ZrP4S2O24
Space group P1 (No. 1), 120 atoms in the conventional cell
Cell: a = 9.057 Å, b = 9.097 Å, c = 22.384 Å, α = 91.26 °, β = 90.09 °, γ = 119.78 °
Na: neighbours 5 to 8 O at 2.23–3.05 Å
Ca: neighbours 6 to 7 O at 2.21–3.08 Å
Zr: neighbours 6 O at 2.01–2.19 Å
P: neighbours 4 O at 1.50–1.59 Å
S: neighbours 4 O at 1.45–1.50 Å
O: neighbours 0 to 1 S at 1.45–1.50 Å, 0 to 2 Ca at 2.21–3.08 Å, 0 to 3 Na at 2.23–3.05 Å, 0 to 1 P at 1.50–1.59 Å, 0 to 1 Zr at 2.01–2.19 Å
Volume 533.3 Å³ per formula unit, formation energy -2.700 eV/atom